## Crystal structures (computed, ±0.05 eV/atom)

### Tb11Ni4In9
Space group Cmmm (No. 65), 48 atoms in the conventional cell
Cell: a = 14.364 Å, b = 21.554 Å, c = 3.596 Å
Tb ×8 at 0.2455 0.8298 0.5000
Tb ×4 at 0.5000 0.3408 0.5000
Tb ×4 at 0.5000 0.1259 0.5000
Tb ×4 at 0.3121 0.0000 0.5000
Tb ×2 at 0.0000 0.0000 0.5000
In ×8 at 0.6035 0.2360 0.0000
In ×8 at 0.1495 0.9298 0.0000
In ×2 at 0.5000 0.0000 0.0000
Ni ×8 at 0.3478 0.8985 0.0000
Volume 556.7 Å³ per formula unit, formation energy -0.624 eV/atom

### Tm2IrPt
Space group Fm-3m (No. 225), 16 atoms in the conventional cell
Cell: a = 6.762 Å
Tm ×8 at 0.7500 0.7500 0.2500
Ir ×4 at 0.5000 0.5000 0.5000
Pt ×4 at 0.5000 0.5000 0.0000
Volume 77.3 Å³ per formula unit, formation energy -1.040 eV/atom
Same arrangement of atoms: MgScAg2, Ti2ReRh, Hf2CrIr, YAg2Cd

* * *

## Crystal structures (±5 kJ/mol per atom)

### Na6Al4Nb4Si7S5O48
Space group P1 (No. 1), 222 atoms in the conventional cell
Cell: a = 8.600 Å, b = 14.942 Å, c = 21.760 Å, α = 89.56 °, β = 89.70 °, γ = 89.93 °
Na: neighbours 6 to 8 O at 2.26–3.03 Å
Nb: neighbours 6 O at 1.81–2.25 Å
Al: neighbours 5 to 6 O at 1.71–2.31 Å
Si: neighbours 4 O at 1.56–1.70 Å
S: neighbours 4 O at 1.43–1.50 Å
O: neighbours 0 to 1 S at 1.43–1.50 Å, 0 to 1 Nb at 1.81–2.25 Å, 0 to 1 Si at 1.56–1.70 Å, 0 to 2 Na at 2.26–3.03 Å, 0 to 1 Al at 1.71–2.31 Å
Volume 932.0 Å³ per formula unit, formation energy -18443 kJ/mol

---

### Na4Ca3GeP2S4O24
Space group P1 (No. 1), 114 atoms in the conventional cell
Cell: a = 8.624 Å, b = 8.679 Å, c = 22.777 Å, α = 89.15 °, β = 89.61 °, γ = 60.21 °
Na: neighbours 5 to 8 O at 2.23–3.05 Å
Ca: neighbours 6 to 8 O at 2.17–3.15 Å
Ge: neighbours 6 O at 1.79–1.92 Å
P: neighbours 4 O at 1.48–1.60 Å
S: neighbours 4 O at 1.43–1.53 Å
O: neighbours 0 to 1 S at 1.43–1.53 Å, 0 to 2 Ca at 2.17–3.15 Å, 0 to 3 Na at 2.23–3.05 Å, 0 to 1 P at 1.48–1.60 Å, 0 to 1 Ge at 1.79–1.92 Å
Volume 493.1 Å³ per formula unit, formation energy -8559 kJ/mol

---

### Sr4MgS4O16
Space group P1 (No. 1), 25 atoms in the conventional cell
Cell: a = 4.596 Å, b = 5.163 Å, c = 16.431 Å, α = 99.03 °, β = 97.95 °, γ = 90.18 °
Sr ×1 at 0.2356 0.4300 0.6208; neighbours 9 O at 2.44–2.83 Å
Sr ×1 at 0.3816 0.6540 0.0545; neighbours 8 O at 2.55–2.85 Å
Sr ×1 at 0.5771 0.8462 0.4484; neighbours 8 O at 2.55–2.85 Å
Sr ×1 at 0.8686 0.0656 0.8821; neighbours 9 O at 2.44–2.84 Å
Mg ×1 at 0.8853 0.5250 0.2517; neighbours 2 O at 2.08 Å
S ×1 at 0.4154 0.5527 0.8542; neighbours 4 O at 1.45–1.49 Å
S ×1 at 0.0031 0.3358 0.4237; neighbours 4 O at 1.45–1.49 Å
S ×1 at 0.8321 0.1678 0.0792; neighbours 4 O at 1.45–1.49 Å
S ×1 at 0.8103 0.9459 0.6488; neighbours 4 O at 1.45–1.49 Å
O ×1 at 0.5122 0.1644 0.0798; neighbours 1 S at 1.47 Å, 2 Sr at 2.66–2.68 Å
O ×1 at 0.1309 0.9478 0.6510; neighbours 1 S at 1.47 Å, 2 Sr at 2.67–2.70 Å
O ×1 at 0.7338 0.5518 0.8519; neighbours 1 S at 1.47 Å, 2 Sr at 2.68–2.69 Å
O ×1 at 0.6826 0.3319 0.4232; neighbours 1 S at 1.47 Å, 2 Sr at 2.66–2.68 Å
O ×1 at 0.7257 0.9930 0.7315; neighbours 1 S at 1.45 Å, 1 Sr at 2.44 Å
O ×1 at 0.9944 0.2235 0.1627; neighbours 1 S at 1.45 Å, 1 Mg at 2.08 Å
O ×1 at 0.0823 0.3103 0.3402; neighbours 1 S at 1.45 Å, 1 Mg at 2.08 Å
O ×1 at 0.2483 0.5126 0.7715; neighbours 1 S at 1.45 Å, 1 Sr at 2.44 Å
O ×1 at 0.3468 0.8088 0.9025; neighbours 1 S at 1.49 Å, 3 Sr at 2.58–2.82 Å
O ×1 at 0.1228 0.1195 0.4671; neighbours 1 S at 1.48 Å, 3 Sr at 2.55–2.83 Å
O ×1 at 0.9010 0.3704 0.0290; neighbours 1 S at 1.49 Å, 3 Sr at 2.59–2.85 Å
O ×1 at 0.6928 0.6880 0.6022; neighbours 1 S at 1.49 Å, 3 Sr at 2.56–2.83 Å
O ×1 at 0.9084 0.9087 0.0352; neighbours 1 S at 1.48 Å, 3 Sr at 2.55–2.83 Å
O ×1 at 0.6925 0.1507 0.5994; neighbours 1 S at 1.49 Å, 3 Sr at 2.58–2.83 Å
O ×1 at 0.3443 0.3444 0.9020; neighbours 1 S at 1.49 Å, 3 Sr at 2.57–2.84 Å
O ×1 at 0.1221 0.5880 0.4745; neighbours 1 S at 1.49 Å, 3 Sr at 2.60–2.85 Å
Volume 381.2 Å³ per formula unit, formation energy -5588 kJ/mol

---

### K2VPO6
Space group P2_1/c (No. 14), 40 atoms in the conventional cell
Cell: a = 6.812 Å, b = 13.384 Å, c = 8.100 Å, β = 120.79 °
K ×4 at 0.7167 0.5816 0.9095; neighbours 9 O at 2.65–3.43 Å
K ×4 at 0.9126 0.6323 0.5514; neighbours 8 O at 2.60–3.43 Å
V ×4 at 0.6038 0.2015 0.4005; neighbours 5 O at 1.63–2.04 Å
P ×4 at 0.2259 0.6204 0.3013; neighbours 4 O at 1.50–1.57 Å
O ×4 at 0.0870 0.5273 0.2612; neighbours 1 P at 1.50 Å, 4 K at 2.62–3.43 Å
O ×4 at 0.2667 0.6701 0.4879; neighbours 1 P at 1.54 Å, 1 V at 1.93 Å, 2 K at 2.76–3.43 Å
O ×4 at 0.6651 0.7629 0.7054; neighbours 1 V at 1.65 Å, 4 K at 2.80–3.33 Å
O ×4 at 0.6541 0.3699 0.0804; neighbours 1 V at 1.63 Å, 3 K at 2.65–3.28 Å
O ×4 at 0.5432 0.3967 0.6927; neighbours 1 P at 1.57 Å, 1 V at 2.00 Å, 2 K at 2.72–2.91 Å
O ×4 at 0.8811 0.3039 0.8673; neighbours 1 P at 1.55 Å, 1 V at 2.04 Å, 2 K at 2.60–2.84 Å
Volume 158.6 Å³ per formula unit, formation energy -2443 kJ/mol

---

### Na3La
Space group P-1 (No. 2), 8 atoms in the conventional cell
Cell: a = 3.553 Å, b = 8.936 Å, c = 9.307 Å, α = 84.57 °, β = 89.94 °, γ = 89.83 °
Na ×2 at 0.7503 0.8271 0.0835; neighbours 10 Na at 3.55–3.86 Å, 2 La at 3.83 Å
Na ×2 at 0.7497 0.4171 0.1718; neighbours 9 Na at 3.55–3.83 Å, 3 La at 3.74–3.80 Å
Na ×2 at 0.7481 0.9268 0.6704; neighbours 9 Na at 3.55–3.86 Å, 3 La at 3.72–3.88 Å
La ×2 at 0.2488 0.6594 0.4266; neighbours 4 La at 3.52–3.55 Å, 8 Na at 3.72–3.88 Å
Volume 147.1 Å³ per formula unit, formation energy 47 kJ/mol

---

### Li3FeF5
Space group Pbca (No. 61), 72 atoms in the conventional cell
Cell: a = 5.615 Å, b = 11.339 Å, c = 11.503 Å
Li ×8 at 0.9791 0.3280 0.8159; neighbours 5 F at 1.79–2.20 Å
Li ×8 at 0.1575 0.0682 0.0651; neighbours 5 F at 1.91–2.03 Å
Li ×8 at 0.2485 0.5503 0.8175; neighbours 4 F at 1.88–2.00 Å
Fe ×8 at 0.1992 0.1688 0.5725; neighbours 6 F at 1.95–2.18 Å
F ×8 at 0.9971 0.6574 0.6548; neighbours 2 Li at 1.88–1.97 Å, 1 Fe at 1.95 Å
F ×8 at 0.1156 0.6794 0.9989; neighbours 2 Li at 1.95–2.20 Å, 2 Fe at 1.95–2.18 Å
F ×8 at 0.0992 0.4875 0.1684; neighbours 4 Li at 1.96–2.14 Å, 1 Fe at 2.16 Å
F ×8 at 0.1441 0.3145 0.6835; neighbours 3 Li at 1.79–1.91 Å, 1 Fe at 2.11 Å
F ×8 at 0.3182 0.0519 0.4456; neighbours 3 Li at 1.92–1.94 Å, 1 Fe at 2.08 Å
Volume 91.5 Å³ per formula unit, formation energy -2487 kJ/mol